Crystal structures (calculated, ±1.5 kcal/mol per atom)

### Ni3Te
Space group P6_3/mmc (No. 194), 8 atoms in the conventional cell
Cell: a = 5.282 Å, c = 4.298 Å
Ni ×6; neighbours 8 Ni at 2.56–2.72 Å, 4 Te at 2.64–2.66 Å
Te ×2; neighbours 12 Ni at 2.64–2.66 Å
Volume 51.9 Å³ per formula unit, formation energy -4 kcal/mol

### Y5Ni2Te2
Space group Pnma (No. 62), 36 atoms in the conventional cell
Cell: a = 14.218 Å, b = 4.024 Å, c = 15.776 Å
Y ×4; neighbours 3 Ni at 2.74–3.09 Å, 3 Te at 3.17–3.20 Å, 9 Y at 3.48–4.15 Å
Y ×4; neighbours 3 Ni at 2.71–2.81 Å, 3 Te at 3.09–3.19 Å, 9 Y at 3.48–4.64 Å
Y ×4; neighbours 3 Ni at 2.74–2.83 Å, 3 Te at 3.09–3.17 Å, 9 Y at 3.58–4.30 Å
Y ×4; neighbours 2 Ni at 3.06–3.12 Å, 3 Te at 3.21–3.43 Å, 10 Y at 3.54–4.02 Å
Y ×4; neighbours 3 Ni at 2.78–3.13 Å, 3 Te at 3.16–3.31 Å, 11 Y at 3.58–4.64 Å
Ni ×4; neighbours 2 Ni at 2.70 Å, 7 Y at 2.71–3.13 Å
Ni ×4; neighbours 2 Ni at 2.70 Å, 7 Y at 2.74–3.09 Å
Te ×4; neighbours 7 Y at 3.09–3.21 Å
Te ×4; neighbours 8 Y at 3.16–3.43 Å
Volume 225.6 Å³ per formula unit, formation energy -191 kcal/mol

### ThNi
Space group Pnma (No. 62), 16 atoms in the conventional cell
Cell: a = 13.998 Å, b = 4.304 Å, c = 5.695 Å
Th ×4; neighbours 7 Ni at 2.91–3.03 Å, 10 Th at 3.70–4.30 Å
Th ×4; neighbours 7 Ni at 2.90–3.06 Å, 10 Th at 3.67–4.30 Å
Ni ×4; neighbours 2 Ni at 2.73 Å, 7 Th at 2.91–3.03 Å
Ni ×4; neighbours 2 Ni at 2.73 Å, 7 Th at 2.90–3.06 Å
Volume 42.9 Å³ per formula unit, formation energy -19 kcal/mol

### Th7Ni3
Space group P6_3mc (No. 186), 20 atoms in the conventional cell
Cell: a = 9.837 Å, c = 6.199 Å
Th ×2; neighbours 3 Ni at 2.95 Å, 12 Th at 3.59–3.85 Å
Th ×6; neighbours 4 Ni at 2.84–3.66 Å, 11 Th at 3.59–3.77 Å
Th ×6; neighbours 4 Ni at 2.85–3.50 Å, 11 Th at 3.44–3.85 Å
Ni ×6; neighbours 9 Th at 2.84–3.66 Å
Volume 259.7 Å³ per formula unit, formation energy -60 kcal/mol

Crystal structures (±0.07 eV per atom)

Th3Ni
Space group I4/mmm (No. 139), 8 atoms in the conventional cell
Cell: a = 4.656 Å, c = 9.871 Å
Th ×4 at 0.0000 0.5000 0.2500; neighbours 14 Th at 3.29–4.94 Å, 4 Ni at 3.39 Å
Th ×2 at 0.0000 0.0000 0.5000; neighbours 4 Ni at 3.29 Å, 12 Th at 3.39–4.66 Å
Ni ×2 at 0.0000 0.0000 0.0000; neighbours 12 Th at 3.29–3.39 Å
Volume 107.0 Å³ per formula unit, formation energy 0.75 eV per formula unit

---

TiNi
Space group P-3 (No. 147), 18 atoms in the conventional cell
Cell: a = 7.290 Å, c = 5.303 Å
Ti ×1 at 0.0000 0.0000 0.5000; neighbours 8 Ni at 2.50–2.65 Å, 6 Ti at 3.07 Å
Ti ×2 at 0.3333 0.6667 0.5392; neighbours 8 Ni at 2.42–2.89 Å, 6 Ti at 2.85–3.22 Å
Ti ×6 at 0.3307 0.9870 0.8453; neighbours 8 Ni at 2.52–2.72 Å, 6 Ti at 2.85–3.22 Å
Ni ×1 at 0.0000 0.0000 0.0000; neighbours 8 Ti at 2.59–2.65 Å, 6 Ni at 3.04 Å
Ni ×2 at 0.3333 0.6667 0.0834; neighbours 8 Ti at 2.42–2.89 Å, 3 Ni at 2.74 Å
Ni ×6 at 0.3126 0.9741 0.3578; neighbours 8 Ti at 2.50–2.72 Å, 5 Ni at 2.74–3.04 Å
Volume 27.1 Å³ per formula unit, formation energy -0.69 eV per formula unit

---

TiNi
Space group P-3m1 (No. 164), 6 atoms in the conventional cell
Cell: a = 4.222 Å, c = 5.284 Å
Ti ×2 at 0.3333 0.6667 0.6814; neighbours 8 Ni at 2.49–2.79 Å, 6 Ti at 2.96–3.10 Å
Ti ×1 at 0.0000 0.0000 0.0000; neighbours 8 Ni at 2.64–2.68 Å, 6 Ti at 2.96 Å
Ni ×2 at 0.3333 0.6667 0.2102; neighbours 8 Ti at 2.49–2.79 Å, 3 Ni at 2.88 Å
Ni ×1 at 0.0000 0.0000 0.5000; neighbours 8 Ti at 2.62–2.64 Å, 6 Ni at 2.88 Å
Volume 27.2 Å³ per formula unit, formation energy -0.67 eV per formula unit

---

Ti3Ni
Space group P6_3/m (No. 176), 8 atoms in the conventional cell
Cell: a = 5.550 Å, c = 4.672 Å
Ti ×6 at 0.3434 0.1064 0.7500; neighbours 4 Ni at 2.41–3.14 Å, 10 Ti at 2.76–3.45 Å
Ni ×2 at 0.3333 0.6667 0.7500; neighbours 12 Ti at 2.41–3.14 Å
Volume 62.3 Å³ per formula unit, formation energy -0.45 eV per formula unit

---

TiNi3
Space group P6_3/mmc (No. 194), 16 atoms in the conventional cell
Cell: a = 5.087 Å, c = 8.286 Å
Ti ×2 at 0.6667 0.3333 0.7500; neighbours 12 Ni at 2.54 Å, 6 Ti at 3.59 Å
Ti ×2 at 0.0000 0.0000 0.5000; neighbours 12 Ni at 2.54–2.57 Å, 6 Ti at 3.59 Å
Ni ×6 at 0.5000 0.5000 0.0000; neighbours 8 Ni at 2.53–2.54 Å, 4 Ti at 2.54 Å
Ni ×6 at 0.8280 0.6561 0.2500; neighbours 8 Ni at 2.46–2.62 Å, 4 Ti at 2.54–2.57 Å
Volume 46.4 Å³ per formula unit, formation energy -1.83 eV per formula unit

---

TiNi
Space group P2_1/m (No. 11), 4 atoms in the conventional cell
Cell: a = 2.916 Å, b = 4.016 Å, c = 4.905 Å, β = 107.02 °
Ti ×2 at 0.8580 0.2500 0.7131; neighbours 7 Ni at 2.54–2.59 Å, 8 Ti at 2.92–3.36 Å
Ni ×2 at 0.5833 0.2500 0.1687; neighbours 7 Ti at 2.54–2.59 Å, 4 Ni at 2.56–2.92 Å
Volume 27.5 Å³ per formula unit, formation energy -0.73 eV per formula unit